Polymorphs of La2O3 (computed, ±0.8 kcal/mol)

A) P-3m1, 81.2 Å³ per formula unit, energy above the lowest 0.0 kcal/mol; a = 3.921 Å, c = 6.097 Å
   La (0.667, 0.333, 0.753): 7 O at 2.36–2.72 Å
   O (0.667, 0.333, 0.354): 4 La at 2.36–2.44 Å
   O (0.000, 0.000, 0.000): 6 La at 2.72 Å

B) P6/mmm, 113.4 Å³ per formula unit, energy above the lowest 34.6 kcal/mol; a = 6.326 Å, c = 3.270 Å
   La (0.667, 0.333, 0.500): 6 O at 2.45 Å
   O (0.500, 0.000, 0.000): 4 La at 2.45 Å

C) Ia-3, 91.0 Å³ per formula unit, energy above the lowest 0.7 kcal/mol; a = 11.333 Å
   La (0.250, 0.221, 0.500): 6 O at 2.41–2.49 Å
   La (0.000, 0.000, 0.500): 6 O at 2.44 Å
   O (0.898, 0.861, 0.371): 4 La at 2.41–2.49 Å

D) Cm, 105.2 Å³ per formula unit, energy above the lowest 16.6 kcal/mol; a = 12.209 Å, b = 4.442 Å, c = 3.880 Å, β = 90.3 °
   La (0.343, 0.000, 1.000): 6 O at 2.42–2.49 Å
   La (0.536, 0.500, 0.502): 5 O at 2.30–2.37 Å
   O (0.471, 0.000, 0.501): 4 La at 2.36–2.49 Å
   O (0.425, 0.500, 0.001): 4 La at 2.36–2.44 Å
   O (0.724, 0.500, 0.497): 3 La at 2.30–2.43 Å

---

Lowest-energy products of mixtures of solids, 0 K

La2O3 + CO2 -> La2CO5   -181 ± 13 kJ/mol
IrO2 + CdO: no products of lower energy found
SiBr4 + TiBr4: no products of lower energy found
3 MoO2 + 4 La -> 3 Mo + 2 La2O3   -1820 ± 20 kJ/mol

---

La2O3 + TcO2: no products of lower energy found
La2O3 + Eu: no products of lower energy found
Fe2O3 + Cs2O → 2 CsFeO2   -221 ± 13 kJ/mol
3 GeCl4 + 4 La → 3 Ge + 4 LaCl3   -2660 ± 40 kJ/mol
2 BiI3 + 3 Be → 2 Bi + 3 BeI2   -324 ± 20 kJ/mol
RbCl + K → Rb + KCl   -1 ± 6 kJ/mol
Lu2S3 + EuS: no products of lower energy found
As2O3 + 2 Pm → 2 As + Pm2O3   -1169 ± 13 kJ/mol

---

La2O3 + EuO: no products of lower energy found

SrBr2 + Sn: no products of lower energy found

CoF3 + CdF2: no products of lower energy found

PdTe2 + Ag2Te: no products of lower energy found

2 PbSe + 3 Pd = Pd3Pb2Se2
Formation energies (kJ/mol): PbSe -97.86; Pd 0.00; Pd3Pb2Se2 -297.34.
ΔE = 1×(-297.34) − 2×(-97.86) − 3×(0.00) ≈ -102 ± 30 kJ/mol

ScBr3 + InBr3: no products of lower energy found

---

Average voltages against Li, lowest structures at 0 K (±0.17 V)

La2MoO6: step La2MoO6 to LiLa2MoO6; Li per unit of it 0 to 1; voltage against Li metal 1.81 V. La3CrTi3O12: step La3CrTi3O12 to LiLa3CrTi3O12; Li per unit of it 0 to 1; voltage against Li metal 1.53 V. La3Ti4O12: step La3Ti4O12 to LiLa3Ti4O12; Li per unit of it 0 to 1; voltage against Li metal 1.47 V. La4MnO8: step La4MnO8 to LiLa4MnO8; Li per unit of it 0 to 1; voltage against Li metal 3.62 V.

---

LaRO3 (Pm-3m), R = Sc, V, Cr and Co (±0.03 eV/atom)

| compound | a (Å) | volume per formula unit (Å³) | R–O distance (Å) | formation energy (eV/atom) |
| --- | --- | --- | --- | --- |
| LaScO3 | 4.031 | 65.5 | 2.02 | -3.734 |
| LaVO3 | 3.887 | 58.7 | 1.94 | -3.210 |
| LaCrO3 | 3.858 | 57.4 | 1.93 | -3.124 |
| LaCoO3 | 3.788 | 54.3 | 1.89 | -2.515 |

---

Polymorphs of La2P4O13 (±7 meV/atom)

A) P2_1/m, 295.4 Å³ per formula unit, energy above the lowest 33 meV/atom; a = 7.406 Å, b = 9.548 Å, c = 8.871 Å, β = 109.6 °
   La: 8 O at 2.38–2.70 Å
   P: 4 O at 1.49–1.60 Å
   O: 1 to 2 P at 1.49–1.60 Å, 0 to 2 La at 2.38–2.70 Å

B) C2/c, 270.5 Å³ per formula unit, energy above the lowest 0 meV/atom; a = 12.073 Å, b = 6.985 Å, c = 13.326 Å, β = 105.6 °
   La: 8 O at 2.35–2.67 Å
   P: 4 O at 1.48–1.60 Å
   O: 1 to 2 P at 1.48–1.60 Å, 0 to 2 La at 2.35–2.67 Å

C) P2_1/c, 291.0 Å³ per formula unit, energy above the lowest 28 meV/atom; a = 9.572 Å, b = 9.092 Å, c = 14.224 Å, β = 109.9 °
   La: 7 O at 2.35–2.73 Å
   P: 4 O at 1.48–1.61 Å
   O: 1 to 2 P at 1.48–1.61 Å, 0 to 2 La at 2.35–2.73 Å

D) C222_1, 289.1 Å³ per formula unit, energy above the lowest 13 meV/atom; a = 7.311 Å, b = 17.894 Å, c = 8.840 Å
   La: 7 O at 2.36–2.63 Å
   P: 4 O at 1.48–1.61 Å
   O: 1 to 2 P at 1.48–1.61 Å, 0 to 2 La at 2.36–2.63 Å

---

Bond lengths by coordination number

bond	neighbours	average length, median (Å)	average length, middle 80% (Å)	crystals	example
La(III)–S	6	2.89	2.88–2.94	10	KLaS2
La(III)–S	8	3.01	2.95–3.04	18	MgLa2S4

---

Polymorphs of La20S29O

A) I-4c2, 1213.8 Å³ per formula unit, energy above the lowest 0 meV/atom
   La: 7 to 8 S at 2.73–3.80 Å, 0 to 1 O at 2.43 Å
   S: 4 to 6 La at 2.73–3.80 Å
   O: 4 La at 2.43 Å

B) I-42d, 1213.6 Å³ per formula unit, energy above the lowest 3 meV/atom
   La: 7 to 8 S at 2.70–3.71 Å, 0 to 1 O at 2.45 Å
   S: 4 to 6 La at 2.70–3.71 Å
   O: 4 La at 2.45 Å

---

Bond lengths by coordination number

{"bond": "La–S", "neighbours": "6", "average length, median (Å)": "2.83", "average length, middle 80% (Å)": "2.79–2.93", "crystals": "35", "example": "LaUS2"}
{"bond": "Ce–S", "neighbours": "6", "average length, median (Å)": "2.84", "average length, middle 80% (Å)": "2.73–2.87", "crystals": "24", "example": "CeHo4S7"}
{"bond": "Pr–S", "neighbours": "6", "average length, median (Å)": "2.83", "average length, middle 80% (Å)": "2.79–2.85", "crystals": "15", "example": "PrS"}
{"bond": "Nd–S", "neighbours": "6", "average length, median (Å)": "2.82", "average length, middle 80% (Å)": "2.80–2.84", "crystals": "21", "example": "TlNdS2"}
{"bond": "Pm–S", "neighbours": "6", "average length, median (Å)": "2.80", "average length, middle 80% (Å)": "2.76–2.84", "crystals": "6", "example": "Pm2S3"}
{"bond": "Sm–S", "neighbours": "6", "average length, median (Å)": "2.79", "average length, middle 80% (Å)": "2.73–2.87", "crystals": "57", "example": "Mg2SmMo3S8"}
{"bond": "Eu–S", "neighbours": "6", "average length, median (Å)": "2.80", "average length, middle 80% (Å)": "2.76–2.96", "crystals": "21", "example": "RbEuS2"}
{"bond": "Gd–S", "neighbours": "6", "average length, median (Å)": "2.77", "average length, middle 80% (Å)": "2.74–2.80", "crystals": "24", "example": "Sr2GdS3"}
{"bond": "Tb–S", "neighbours": "6", "average length, median (Å)": "2.74", "average length, middle 80% (Å)": "2.71–2.78", "crystals": "27", "example": "Ba4Cd3Tb2S10"}
{"bond": "Dy–S", "neighbours": "6", "average length, median (Å)": "2.71", "average length, middle 80% (Å)": "2.68–2.76", "crystals": "57", "example": "CuEuDyS3"}
{"bond": "Ho–S", "neighbours": "6", "average length, median (Å)": "2.71", "average length, middle 80% (Å)": "2.68–2.74", "crystals": "55", "example": "NaHoS2"}
{"bond": "Er–S", "neighbours": "6", "average length, median (Å)": "2.70", "average length, middle 80% (Å)": "2.67–2.73", "crystals": "76", "example": "MgEr2S4"}
{"bond": "Tm–S", "neighbours": "6", "average length, median (Å)": "2.69", "average length, middle 80% (Å)": "2.67–2.73", "crystals": "67", "example": "BaTm2S4"}
{"bond": "Yb–S", "neighbours": "6", "average length, median (Å)": "2.69", "average length, middle 80% (Å)": "2.65–2.82", "crystals": "29", "example": "Yb4SmS5"}
{"bond": "Lu–S", "neighbours": "6", "average length, median (Å)": "2.66", "average length, middle 80% (Å)": "2.63–2.69", "crystals": "71", "example": "Mg2LuCr3S8"}